Crystal structures (computed, ±0.07 eV per atom)

### Ba2MgFeWO6
Space group Cm (No. 8), 22 atoms in the conventional cell
Cell: a = 11.309 Å, b = 5.588 Å, c = 5.452 Å, β = 110.62 °
Ba ×2; neighbours 10 O at 2.59–3.57 Å
Ba ×2; neighbours 10 O at 2.67–3.52 Å
Mg ×2; neighbours 5 O at 1.97–2.12 Å
Fe ×2; neighbours 4 O at 2.00–2.04 Å
W ×2; neighbours 6 O at 1.85–2.21 Å
O ×4; neighbours 1 Mg at 1.97 Å, 1 Fe at 2.00 Å, 1 W at 2.21 Å, 3 Ba at 2.59–3.52 Å
O ×4; neighbours 1 Mg at 1.97 Å, 1 Fe at 2.04 Å, 1 W at 2.13 Å, 3 Ba at 2.67–3.41 Å
O ×2; neighbours 1 W at 1.92 Å, 1 Mg at 2.12 Å, 4 Ba at 2.84–3.57 Å
O ×2; neighbours 1 W at 1.85 Å, 4 Ba at 2.84–3.26 Å
Volume 161.2 Å³ per formula unit, formation energy -25.92 eV per formula unit

### PdCu3
Space group P4/mmm (No. 123), 28 atoms in the conventional cell
Cell: a = 3.688 Å, c = 25.494 Å
Cu ×4; neighbours 8 Cu at 2.59–2.61 Å, 4 Pd at 2.59 Å
Cu ×2; neighbours 8 Cu at 2.59 Å, 4 Pd at 2.61 Å
Cu ×2; neighbours 8 Cu at 2.59 Å, 4 Pd at 2.61 Å
Cu ×2; neighbours 8 Cu at 2.59 Å, 4 Pd at 2.61 Å
Cu ×4; neighbours 4 Pd at 2.59 Å, 8 Cu at 2.59–2.61 Å
Cu ×4; neighbours 8 Cu at 2.59–2.61 Å, 4 Pd at 2.59 Å
Cu ×1; neighbours 8 Cu at 2.59 Å, 4 Pd at 2.61 Å
Cu ×2; neighbours 8 Cu at 2.59–2.61 Å, 4 Pd at 2.60 Å
Pd ×2; neighbours 12 Cu at 2.59–2.61 Å
Pd ×2; neighbours 12 Cu at 2.59–2.61 Å
Pd ×2; neighbours 12 Cu at 2.59–2.61 Å
Pd ×1; neighbours 12 Cu at 2.59 Å
Volume 49.5 Å³ per formula unit, formation energy -0.50 eV per formula unit

### NaAl5Ti2O12
Space group Pbam (No. 55), 40 atoms in the conventional cell
Cell: a = 9.038 Å, b = 15.285 Å, c = 2.909 Å
Na ×2; neighbours 6 O at 2.47–2.49 Å
Ti ×4; neighbours 6 O at 1.81–2.15 Å
Al ×2; neighbours 6 O at 1.87–1.91 Å
Al ×4; neighbours 6 O at 1.87–1.96 Å
Al ×4; neighbours 4 O at 1.74–1.79 Å
O ×4; neighbours 1 Ti at 1.81 Å, 2 Al at 1.91 Å
O ×4; neighbours 3 Al at 1.74–1.87 Å
O ×4; neighbours 3 Al at 1.76–1.90 Å, 1 Na at 2.49 Å
O ×4; neighbours 1 Al at 1.87 Å, 2 Ti at 1.92 Å
O ×4; neighbours 1 Al at 1.94 Å, 2 Ti at 1.99 Å, 2 Na at 2.47 Å
O ×4; neighbours 3 Al at 1.79–1.96 Å, 1 Ti at 2.15 Å
Volume 201.0 Å³ per formula unit, formation energy -66.59 eV per formula unit

### Ba3Nb2Se9
Space group P2_1/c (No. 14), 56 atoms in the conventional cell
Cell: a = 7.283 Å, b = 12.324 Å, c = 17.472 Å, β = 97.17 °
Ba ×4; neighbours 10 Se at 3.26–4.01 Å
Ba ×4; neighbours 12 Se at 3.28–4.05 Å
Ba ×4; neighbours 11 Se at 3.28–4.03 Å
Nb ×4; neighbours 6 Se at 2.38–2.88 Å
Nb ×4; neighbours 6 Se at 2.41–3.07 Å
Se ×4; neighbours 1 Se at 2.45 Å, 2 Nb at 2.71–2.76 Å, 4 Ba at 3.65–3.75 Å
Se ×4; neighbours 1 Se at 2.45 Å, 1 Nb at 2.63 Å, 2 Ba at 3.28–3.33 Å
Se ×4; neighbours 1 Nb at 2.42 Å, 4 Ba at 3.37–3.54 Å
Se ×4; neighbours 2 Nb at 2.51–2.88 Å, 4 Ba at 3.29–3.92 Å
Se ×4; neighbours 1 Nb at 2.38 Å, 4 Ba at 3.36–4.05 Å
Se ×4; neighbours 2 Nb at 2.45–3.07 Å, 4 Ba at 3.28–3.83 Å
Se ×4; neighbours 1 Nb at 2.43 Å, 4 Ba at 3.28–3.99 Å
Se ×4; neighbours 1 Nb at 2.50 Å, 3 Ba at 3.26–3.56 Å
Se ×4; neighbours 1 Nb at 2.41 Å, 4 Ba at 3.29–4.03 Å
Volume 389.0 Å³ per formula unit, formation energy -20.41 eV per formula unit

### PaGe3
Space group Pm-3m (No. 221), 4 atoms in the conventional cell
Cell: a = 4.231 Å
Pa ×1; neighbours 12 Ge at 2.99 Å, 6 Pa at 4.23 Å
Ge ×3; neighbours 4 Pa at 2.99 Å
Volume 75.7 Å³ per formula unit, formation energy -1.99 eV per formula unit

### LiBa3Ti3O8
Space group C2/m (No. 12), 30 atoms in the conventional cell
Cell: a = 10.318 Å, b = 5.644 Å, c = 7.015 Å, β = 94.58 °
Ba ×4; neighbours 11 O at 2.67–3.19 Å
Ba ×2; neighbours 10 O at 2.80–2.94 Å
Li ×2; neighbours 4 O at 1.93 Å
Ti ×4; neighbours 5 O at 1.94–2.01 Å
Ti ×2; neighbours 6 O at 2.02–2.17 Å
O ×8; neighbours 1 Li at 1.93 Å, 2 Ti at 1.96–2.02 Å, 4 Ba at 2.74–3.19 Å
O ×4; neighbours 2 Ti at 2.01 Å, 4 Ba at 2.67–2.94 Å
O ×4; neighbours 2 Ti at 1.94–2.17 Å, 4 Ba at 2.79–2.84 Å
Volume 203.6 Å³ per formula unit, formation energy -44.67 eV per formula unit

### CuTh2P2O
Space group P4/mmm (No. 123), 6 atoms in the conventional cell
Cell: a = 3.297 Å, c = 14.195 Å
Th ×2; neighbours 1 O at 2.12 Å, 1 P at 2.80 Å
Cu ×1; neighbours 2 P at 2.17 Å, 4 Cu at 3.30 Å
P ×2; neighbours 1 Cu at 2.17 Å, 1 Th at 2.80 Å
O ×1; neighbours 2 Th at 2.12 Å
Volume 154.3 Å³ per formula unit, formation energy -1.31 eV per formula unit

### Li2MnF4
Space group P-42m (No. 111), 7 atoms in the conventional cell
Cell: a = 4.222 Å, c = 4.961 Å
Li ×2; neighbours 4 F at 1.85 Å
Mn ×1; neighbours 4 F at 1.99 Å
F ×4; neighbours 2 Li at 1.85 Å, 1 Mn at 1.99 Å
Volume 88.4 Å³ per formula unit, formation energy -20.87 eV per formula unit